Crystal structure (calculated, from a machine-learned potential, ±5 kJ/mol per atom)

### CsRb
Space group Cmmm (No. 65), 4 atoms in the conventional cell
Cell: a = 6.019 Å, b = 8.054 Å, c = 7.983 Å
Cs ×2 at 0.5000 0.0000 0.5000; neighbours 8 Rb at 5.00–5.67 Å, 6 Cs at 5.03–6.02 Å
Rb ×2 at 0.0000 0.0000 0.0000; neighbours 8 Cs at 5.00–5.67 Å, 4 Rb at 5.03 Å
Volume 193.5 Å³ per formula unit, formation energy 1 kJ/mol

Crystal structures (±0.05 eV per atom)

CsRb3
Space group Fm-3m (No. 225), 16 atoms in the conventional cell
Cell: a = 11.247 Å
Cs ×4 at 0.5000 0.0000 0.0000; neighbours 14 Rb at 4.87–5.62 Å
Rb ×8 at 0.2500 0.7500 0.2500; neighbours 4 Rb at 4.87 Å, 4 Cs at 4.87 Å
Rb ×4 at 0.0000 0.0000 0.0000; neighbours 8 Rb at 4.87 Å, 6 Cs at 5.62 Å
Volume 355.7 Å³ per formula unit, formation energy 0.01 eV per formula unit

CsRb3
Space group C2 (No. 5), 8 atoms in the conventional cell
Cell: a = 10.201 Å, b = 10.181 Å, c = 7.204 Å, β = 90.09 °
Cs ×2 at 0.5000 0.5015 0.5000; neighbours 12 Rb at 5.08–5.11 Å
Rb ×4 at 0.2505 0.2497 0.0002; neighbours 4 Cs at 5.09–5.11 Å, 8 Rb at 5.09–5.11 Å
Rb ×2 at 0.5000 0.0001 0.5000; neighbours 4 Cs at 5.08–5.10 Å, 8 Rb at 5.09 Å
Volume 374.1 Å³ per formula unit, formation energy 0.01 eV per formula unit

CsRb2Sb
Space group Fm-3m (No. 225), 16 atoms in the conventional cell
Cell: a = 8.775 Å
Cs ×4 at 0.0000 0.5000 0.0000; neighbours 8 Rb at 3.80 Å, 6 Sb at 4.39 Å
Rb ×8 at 0.2500 0.2500 0.2500; neighbours 4 Sb at 3.80 Å, 4 Cs at 3.80 Å, 6 Rb at 4.39 Å
Sb ×4 at 0.5000 0.5000 0.0000; neighbours 8 Rb at 3.80 Å, 6 Cs at 4.39 Å
Volume 168.9 Å³ per formula unit, formation energy -1.98 eV per formula unit